Relaxed crystal structure (calculated, ±0.7 kcal/mol per atom)

### CsXe3O3F13
Space group Pa-3 (No. 205), 160 atoms in the conventional cell
Cell: a = 13.688 Å
Cs ×4 at 0.0000 0.0000 0.0000; neighbours 12 F at 3.09–3.11 Å
Cs ×4 at 0.5000 0.5000 0.5000; neighbours 12 F at 3.04–3.15 Å
Xe ×24 at 0.5241 0.2458 0.7517; neighbours 1 O at 1.72 Å, 4 F at 1.91–1.93 Å
O ×24 at 0.5989 0.7493 0.2732; neighbours 1 Xe at 1.72 Å
F ×24 at 0.9990 0.8116 0.8726; neighbours 1 Xe at 1.91 Å, 1 Cs at 3.11 Å
F ×24 at 0.1831 0.9581 0.6332; neighbours 1 Xe at 1.92 Å, 1 Cs at 3.15 Å
F ×24 at 0.9942 0.6207 0.8141; neighbours 1 Xe at 1.93 Å, 1 Cs at 3.04 Å
F ×24 at 0.1298 0.5456 0.3212; neighbours 1 Xe at 1.93 Å, 1 Cs at 3.09 Å
F ×8 at 0.8076 0.8076 0.8076
Volume 320.6 Å³ per formula unit, formation energy −260 kcal/mol